Crystal structures (computed, ±0.03 eV/atom)

### V4O3F9
Space group P1 (No. 1), 32 atoms in the conventional cell
Cell: a = 5.060 Å, b = 5.261 Å, c = 17.070 Å, α = 88.83 °, β = 81.67 °, γ = 61.68 °
V ×1 at 0.7452 0.6328 0.8753
V ×1 at 0.7503 0.1237 0.3752
V ×1 at 0.5110 0.2752 0.7503
V ×1 at 0.5182 0.7648 0.2506
V ×1 at 0.2521 0.8999 0.6205
V ×1 at 0.2171 0.3935 0.1270
V ×1 at 0.9799 0.9906 0.0003
V ×1 at 0.0163 0.5126 0.5039
O ×1 at 0.8441 0.8065 0.9618
O ×1 at 0.1677 0.6876 0.5397
O ×1 at 0.8568 0.5765 0.1626
O ×1 at 0.6501 0.4566 0.7883
O ×1 at 0.6531 0.9519 0.2879
O ×1 at 0.2245 0.1592 0.5630
F ×1 at 0.3253 0.8582 0.9139
F ×1 at 0.7643 0.3322 0.9417
F ×1 at 0.7660 0.8124 0.4391
F ×1 at 0.7257 0.9344 0.8097
F ×1 at 0.3263 0.0369 0.7130
F ×1 at 0.3215 0.3354 0.4113
F ×1 at 0.3493 0.5242 0.2113
F ×1 at 0.1649 0.4071 0.8353
F ×1 at 0.1712 0.8946 0.3360
F ×1 at 0.2677 0.5657 0.6845
F ×1 at 0.7322 0.4295 0.3115
F ×1 at 0.8213 0.0817 0.6608
F ×1 at 0.8300 0.2909 0.4635
F ×1 at 0.1794 0.2152 0.0357
F ×1 at 0.6790 0.6428 0.5901
F ×1 at 0.2767 0.0488 0.1831
F ×1 at 0.2394 0.6917 0.0630
F ×1 at 0.6733 0.1670 0.0904
Volume 197.6 Å³ per formula unit, formation energy -2.939 eV/atom

---

### V2OF5
Space group P1 (No. 1), 32 atoms in the conventional cell
Cell: a = 4.590 Å, b = 4.936 Å, c = 16.904 Å, α = 91.42 °, β = 90.22 °, γ = 90.04 °
V ×1 at 0.9819 0.2689 0.9512
V ×1 at 0.0025 0.7435 0.7172
V ×1 at 0.0342 0.7857 0.0553
V ×1 at 0.4725 0.7584 0.5571
V ×1 at 0.4820 0.2367 0.7866
V ×1 at 0.5190 0.2394 0.4531
V ×1 at 0.5142 0.7596 0.2117
V ×1 at 0.9971 0.2936 0.2917
O ×1 at 0.2392 0.8555 0.6243
O ×1 at 0.2178 0.9101 0.7780
O ×1 at 0.2596 0.8912 0.1233
O ×1 at 0.7844 0.5550 0.2859
F ×1 at 0.2028 0.9359 0.9613
F ×1 at 0.2715 0.9543 0.2835
F ×1 at 0.2227 0.4057 0.7134
F ×1 at 0.2743 0.3993 0.3703
F ×1 at 0.2216 0.4431 0.0339
F ×1 at 0.2367 0.3871 0.8694
F ×1 at 0.2855 0.4108 0.5349
F ×1 at 0.2717 0.4423 0.2139
F ×1 at 0.2909 0.9195 0.4642
F ×1 at 0.7195 0.5698 0.4707
F ×1 at 0.7242 0.0570 0.5402
F ×1 at 0.7312 0.5647 0.7847
F ×1 at 0.7173 0.1093 0.8703
F ×1 at 0.7726 0.0703 0.2158
F ×1 at 0.7608 0.6238 0.1284
F ×1 at 0.7467 0.6035 0.6295
F ×1 at 0.7311 0.0557 0.7129
F ×1 at 0.7894 0.1105 0.3745
F ×1 at 0.7723 0.5856 0.9698
F ×1 at 0.7797 0.0851 0.0362
Volume 95.7 Å³ per formula unit, formation energy -2.963 eV/atom

---

### V3O5F
Space group C2/m (No. 12), 36 atoms in the conventional cell
Cell: a = 8.843 Å, b = 6.245 Å, c = 7.208 Å, β = 114.27 °
V ×4 at 0.8233 0.5000 0.8602
V ×4 at 0.1353 0.5000 0.6419
V ×2 at 0.5000 0.5000 0.5000
V ×2 at 0.0000 0.0000 0.0000
O ×8 at 0.1664 0.7930 0.6715
O ×4 at 0.2651 0.5000 0.9644
O ×4 at 0.9264 0.5000 0.6363
O ×4 at 0.0000 0.6951 0.0000
F ×4 at 0.6081 0.5000 0.3048
Volume 90.7 Å³ per formula unit, formation energy -2.598 eV/atom

---

### V2O3F3
Space group P1 (No. 1), 8 atoms in the conventional cell
Cell: a = 5.065 Å, b = 5.102 Å, c = 5.235 Å, α = 117.62 °, β = 91.02 °, γ = 118.95 °
V ×1 at 0.9573 0.9409 0.9703
V ×1 at 0.4530 0.9323 0.4520
O ×1 at 0.3437 0.5226 0.2649
O ×1 at 0.1838 0.9298 0.2667
O ×1 at 0.6825 0.5271 0.7645
F ×1 at 0.7552 0.1050 0.2611
F ×1 at 0.8458 0.1057 0.7487
F ×1 at 0.2789 0.9365 0.7717
Volume 99.6 Å³ per formula unit, formation energy -2.668 eV/atom